# Crystal structures (computed, from a machine-learned potential, ±6 kJ/mol per atom)

### SnPNO4
Space group P2_1/c (No. 14), 28 atoms in the conventional cell
Cell: a = 5.016 Å, b = 8.372 Å, c = 8.635 Å, β = 103.84 °
Sn ×4 at 0.7072 0.7586 0.5147; neighbours 5 O at 1.99–2.83 Å, 2 N at 2.23–2.90 Å
P ×4 at 0.2722 0.9351 0.1918; neighbours 4 O at 1.51–1.56 Å
N ×4 at 0.0349 0.9430 0.5401; neighbours 1 N at 1.18 Å, 2 Sn at 2.23–2.90 Å
O ×4 at 0.3872 0.8540 0.0632; neighbours 1 P at 1.53 Å, 1 Sn at 1.99 Å
O ×4 at 0.9704 0.8886 0.1683; neighbours 1 P at 1.53 Å, 1 Sn at 2.05 Å
O ×4 at 0.2848 0.1200 0.1780; neighbours 1 P at 1.56 Å, 2 Sn at 2.04–2.83 Å
O ×4 at 0.4296 0.8986 0.3603; neighbours 1 P at 1.51 Å, 1 Sn at 2.05 Å
Volume 88.0 Å³ per formula unit, formation energy -1138 kJ/mol

### ThCo2P2
Space group P4/nmm (No. 129), 10 atoms in the conventional cell, origin choice 2
Cell: a = 4.014 Å, c = 9.098 Å
Th ×2 at 0.7500 0.7500 0.2521; neighbours 9 P at 3.02–3.50 Å, 9 Co at 3.05–3.25 Å, 4 Th at 4.01 Å
Co ×2 at 0.7500 0.2500 0.0000; neighbours 4 P at 2.34 Å, 4 Co at 2.84 Å, 4 Th at 3.05 Å
Co ×2 at 0.7500 0.7500 0.6097; neighbours 5 P at 2.24–2.34 Å, 5 Th at 3.10–3.25 Å
P ×2 at 0.7500 0.2500 0.5000; neighbours 4 Co at 2.24 Å, 4 Th at 3.02 Å
P ×2 at 0.7500 0.7500 0.8669; neighbours 5 Co at 2.34 Å, 5 Th at 3.04–3.50 Å
Volume 73.3 Å³ per formula unit, formation energy -529 kJ/mol
Same arrangement of atoms: LaIr2Ge2, CePt2Si2, PrNi2As2, NdIr2Si2

### TiNiSn
Space group F-43m (No. 216), 12 atoms in the conventional cell
Cell: a = 5.902 Å
Ti ×4 at 0.7500 0.7500 0.2500; neighbours 4 Ni at 2.56 Å, 6 Sn at 2.95 Å
Ni ×4 at 0.5000 0.5000 0.5000; neighbours 4 Sn at 2.56 Å, 4 Ti at 2.56 Å
Sn ×4 at 0.7500 0.7500 0.7500; neighbours 4 Ni at 2.56 Å, 6 Ti at 2.95 Å
Volume 51.4 Å³ per formula unit, formation energy -172 kJ/mol
Same arrangement of atoms: TiCrAg, RuPbTe, MnPdTe, NaYSi

### ScCoP
Space group Pnma (No. 62), 12 atoms in the conventional cell
Cell: a = 6.246 Å, b = 3.739 Å, c = 7.010 Å
Sc ×4 at 0.5189 0.2500 0.6844; neighbours 6 P at 2.66–3.38 Å, 6 Co at 2.77–2.93 Å, 6 Sc at 3.20–3.74 Å
Co ×4 at 0.6477 0.2500 0.0623; neighbours 4 P at 2.30–2.39 Å, 2 Co at 2.77 Å, 6 Sc at 2.77–2.93 Å
P ×4 at 0.7772 0.2500 0.3835; neighbours 4 Co at 2.30–2.39 Å, 6 Sc at 2.66–3.38 Å
Volume 40.9 Å³ per formula unit, formation energy -350 kJ/mol